## Lowest-energy products of mixtures of solids, 0 K (computed, from a machine-learned potential)

2 WBr4 + OsBr4 ⟶ Os + 2 WBr6   -35 ± 30 kJ/mol
MgSe + Dy ⟶ Mg + DySe   -102 ± 11 kJ/mol